ECl3 in P6_3/m (No. 176): E = Ac, U, Np and Pu (calculated, machine-learned potential, ±0.9 kcal/mol per atom)

{"compound": "AcCl3", "a (Å)": "7.596", "c (Å)": "4.517", "volume per formula unit (Å³)": "112.9", "E–Cl distance (Å)": "3.00", "formation energy (kcal/mol)": "-265"}
{"compound": "UCl3", "a (Å)": "7.381", "c (Å)": "4.284", "volume per formula unit (Å³)": "101.0", "E–Cl distance (Å)": "2.90", "formation energy (kcal/mol)": "-211"}
{"compound": "NpCl3", "a (Å)": "7.358", "c (Å)": "4.262", "volume per formula unit (Å³)": "99.9", "E–Cl distance (Å)": "2.89", "formation energy (kcal/mol)": "-223"}
{"compound": "PuCl3", "a (Å)": "7.348", "c (Å)": "4.235", "volume per formula unit (Å³)": "99.0", "E–Cl distance (Å)": "2.87", "formation energy (kcal/mol)": "-231"}

---

XEuZn2 in Fm-3m (No. 225): X = La, Pr, Pm and Sm (±0.05 eV/atom)

compound  a (Å)  X–Zn distance (Å)  formation energy (eV/atom)
LaEuZn2   7.517  3.25               -0.261
PrEuZn2   7.418  3.21               -0.261
PmEuZn2   7.369  3.19               -0.258
SmEuZn2   7.362  3.19               -0.259

---

AcTO3 in Pm-3m (No. 221): T = Ti, Mn, Fe and Cu (±0.04 eV/atom)

- AcTiO3: a 3.973 Å, volume per formula unit 62.7 Å³, formation energy from the elements -3.509 eV/atom
- AcMnO3: a 3.938 Å, volume per formula unit 61.1 Å³, formation energy from the elements -2.999 eV/atom
- AcFeO3: a 3.953 Å, volume per formula unit 61.8 Å³, formation energy from the elements -2.831 eV/atom
- AcCuO3: a 3.892 Å, volume per formula unit 59.0 Å³, formation energy from the elements -2.259 eV/atom

---

JH2 in Fm-3m (No. 225): J = La, Ce, Sm, Dy, Ho, Er, Tm, Yb and Lu (±1.2 kcal/mol per atom)

compound	a (Å)	formation energy (kcal/mol)
LaH2	5.622	−48
CeH2	5.522	−47
SmH2	5.327	−48
DyH2	5.144	−51
HoH2	5.100	−53
ErH2	5.068	−54
TmH2	5.036	−52
YbH2	5.263	−40
LuH2	4.985	−51

---

RHg2In in Fm-3m (No. 225): R = La, Pm, Eu and Yb (±0.05 eV/atom)

LaHg2In: a 7.348 Å; R–Hg distance 3.18 Å; formation energy from the elements -0.576 eV/atom. PmHg2In: a 7.212 Å; R–Hg distance 3.12 Å; formation energy from the elements -0.548 eV/atom. EuHg2In: a 7.335 Å; R–Hg distance 3.18 Å; formation energy from the elements -0.533 eV/atom. YbHg2In: a 7.171 Å; R–Hg distance 3.11 Å; formation energy from the elements -0.498 eV/atom.

---

AHg3 in P6_3/mmc (No. 194): A = La, Ce, Pr, Nd and Sm (±0.05 eV per atom)

{"compound": "LaHg3", "a (Å)": "6.789", "c (Å)": "4.964", "A–Hg distance (Å)": "3.22", "formation energy from the elements (eV per formula unit)": "-2.25"}
{"compound": "CeHg3", "a (Å)": "6.726", "c (Å)": "4.946", "A–Hg distance (Å)": "3.20", "formation energy from the elements (eV per formula unit)": "-2.21"}
{"compound": "PrHg3", "a (Å)": "6.670", "c (Å)": "4.930", "A–Hg distance (Å)": "3.17", "formation energy from the elements (eV per formula unit)": "-2.26"}
{"compound": "NdHg3", "a (Å)": "6.637", "c (Å)": "4.923", "A–Hg distance (Å)": "3.16", "formation energy from the elements (eV per formula unit)": "-2.24"}
{"compound": "SmHg3", "a (Å)": "6.590", "c (Å)": "4.918", "A–Hg distance (Å)": "3.14", "formation energy from the elements (eV per formula unit)": "-2.21"}